Ag3AsO4 polymorphs (computed, ±1.2 kcal/mol)

a) P-43n, 114.0 Å³ per formula unit, energy above the lowest 0.0 kcal/mol
   Ag: 4 O at 2.36 Å
   As: 4 O at 1.69 Å
   O: 1 As at 1.69 Å, 3 Ag at 2.36 Å
b) R3c, 114.0 Å³ per formula unit, energy above the lowest 0.0 kcal/mol
   Ag: 4 O at 2.33–2.40 Å
   As: 4 O at 1.69 Å
   O: 1 As at 1.69 Å, 3 Ag at 2.33–2.40 Å
   O: 1 As at 1.69 Å, 3 Ag at 2.38 Å

* * *

Ag3AsSe3 polymorphs (±1.1 kcal/mol)

A) R3c, 158.7 Å³ per formula unit, energy above the lowest 3.7 kcal/mol; a = 11.310 Å, c = 8.598 Å
   Ag: 4 Se at 2.54–3.27 Å
   As: 3 Se at 2.42 Å
   Se: 1 As at 2.42 Å, 4 Ag at 2.54–3.27 Å

B) Pnma, 155.3 Å³ per formula unit, energy above the lowest 0.0 kcal/mol; a = 7.992 Å, b = 11.340 Å, c = 20.568 Å
   Ag: 3 to 5 Se at 2.58–3.38 Å
   As: 3 Se at 2.39–2.44 Å
   Se: 1 As at 2.39–2.44 Å, 3 to 6 Ag at 2.58–3.38 Å

* * *

Ag3BO3 polymorphs (±5 kJ/mol)

A) R-3c, 94.1 Å³ per formula unit, energy above the lowest 0.0 kJ/mol; a = 9.852 Å, c = 13.431 Å
   Ag (0.163, 0.335, 0.209): 2 O at 2.11 Å
   B (0.333, 0.667, 0.291): 3 O at 1.38 Å
   O (0.857, 0.994, 0.124): 1 B at 1.38 Å, 2 Ag at 2.11 Å
B) R32, 93.8 Å³ per formula unit, energy above the lowest 49.6 kJ/mol; a = 10.013 Å, c = 3.243 Å
   Ag (0.171, 0.333, 0.333): 2 O at 2.14 Å
   B (0.667, 0.333, 0.333): 3 O at 1.37 Å
   O (0.000, 0.137, 0.000): 1 B at 1.37 Å, 2 Ag at 2.14 Å

* * *

Ag3Cd polymorphs (±0.6 kcal/mol)

1) I4/mmm, 69.5 Å³ per formula unit, energy above the lowest 0.0 kcal/mol
   Cd: 12 Ag at 2.91 Å
   Ag: 8 Ag at 2.91 Å, 4 Cd at 2.91 Å
   Ag: 8 Ag at 2.91 Å, 4 Cd at 2.91 Å
2) Pm-3m, 69.5 Å³ per formula unit, energy above the lowest 0.0 kcal/mol
   Cd: 12 Ag at 2.91 Å
   Ag: 8 Ag at 2.91 Å, 4 Cd at 2.91 Å
3) R-3m, 69.9 Å³ per formula unit, energy above the lowest 4.4 kcal/mol
   Cd: 6 Cd at 2.93 Å, 6 Ag at 2.94 Å
   Ag: 9 Ag at 2.86–2.93 Å, 3 Cd at 2.94 Å
   Ag: 12 Ag at 2.86–2.93 Å